## Crystal structures (calculated, machine-learned potential, ±1.2 kcal/mol per atom)

Y4Si3O11F2
Space group P-1 (No. 2), 40 atoms in the conventional cell
Cell: a = 6.470 Å, b = 6.583 Å, c = 13.212 Å, α = 87.47 °, β = 85.69 °, γ = 60.88 °
Y ×2 at 0.6756 0.6229 0.7973
Y ×2 at 0.0607 0.7261 0.9724
Y ×2 at 0.7807 0.7868 0.4712
Y ×2 at 0.1795 0.6926 0.6706
Si ×2 at 0.5082 0.7493 0.0652
Si ×2 at 0.7676 0.8460 0.2162
Si ×2 at 0.7325 0.2706 0.5793
O ×2 at 0.7331 0.6645 0.9793
O ×2 at 0.7477 0.0956 0.9809
O ×2 at 0.4430 0.5002 0.8870
O ×2 at 0.5346 0.9032 0.1520
O ×2 at 0.7959 0.6758 0.3125
O ×2 at 0.3101 0.8900 0.7541
O ×2 at 0.9920 0.2862 0.8556
O ×2 at 0.5940 0.1617 0.5208
O ×2 at 0.5785 0.4542 0.6678
O ×2 at 0.1737 0.5929 0.5072
O ×2 at 0.9848 0.0624 0.6122
F ×2 at 0.9620 0.7329 0.8146
F ×2 at 0.7957 0.7417 0.6455
Volume 245.1 Å³ per formula unit, formation energy -1748 kcal/mol

---

Mg5Pb
Space group Cm (No. 8), 12 atoms in the conventional cell
Cell: a = 11.776 Å, b = 3.297 Å, c = 7.539 Å, β = 105.78 °
Mg ×2 at 0.0028 0.0000 0.9961
Mg ×2 at 0.2194 0.5000 0.9402
Mg ×2 at 0.3312 0.0000 0.6721
Mg ×2 at 0.0554 0.0000 0.6108
Mg ×2 at 0.1677 0.5000 0.3350
Pb ×2 at 0.3902 0.0000 0.2790
Volume 140.9 Å³ per formula unit, formation energy -3 kcal/mol


## Crystal structure (±0.05 eV/atom)

### Dy2Co7
Space group R-3m (No. 166), 54 atoms in the conventional cell
Cell: a = 4.968 Å, c = 36.011 Å
Dy ×6 at 0.0000 0.0000 0.9483; neighbours 18 Co at 2.87–3.23 Å, 2 Dy at 3.48–3.72 Å
Dy ×6 at 0.0000 0.0000 0.8516; neighbours 12 Co at 2.86–3.08 Å, 4 Dy at 3.16–3.48 Å
Co ×3 at 0.6667 0.3333 0.8333; neighbours 6 Co at 2.52 Å, 6 Dy at 2.94 Å
Co ×6 at 0.0000 0.0000 0.7214; neighbours 9 Co at 2.43–2.87 Å, 3 Dy at 2.87 Å
Co ×6 at 0.6667 0.3333 0.9451; neighbours 9 Co at 2.43–2.87 Å, 3 Dy at 2.87 Å
Co ×9 at 0.8333 0.6667 0.6667; neighbours 8 Co at 2.44–2.48 Å, 4 Dy at 3.10 Å
Co ×18 at 0.0006 0.5003 0.8908; neighbours 7 Co at 2.43–2.52 Å, 5 Dy at 2.86–3.23 Å
Volume 128.3 Å³ per formula unit, formation energy -0.152 eV/atom
Same arrangement of atoms: Y2Ni7, Gd2Ni7, La2Rh7, Dy2Ni7